Relaxed crystal structure (calculated, from a machine-learned potential, ±0.7 kcal/mol per atom)

MgTeN2
Space group Pna2_1 (No. 33), 16 atoms in the conventional cell
Cell: a = 5.596 Å, b = 7.792 Å, c = 5.505 Å
Mg ×4 at 0.5019 0.3888 0.0130
Te ×4 at 0.5505 0.8390 0.0669
N ×4 at 0.7667 0.7340 0.3108
N ×4 at 0.5617 0.3604 0.3792
Volume 60.0 Å³ per formula unit, formation energy 2 kcal/mol